# Crystal structures (computed, ±6 kJ/mol per atom)

Pb5Re6O19
Space group P2/c (No. 13), 60 atoms in the conventional cell
Cell: a = 9.235 Å, b = 9.232 Å, c = 12.958 Å, β = 134.54 °
Re ×2 at 0.5000 0.8816 0.2500
Re ×4 at 0.8733 0.7499 0.2567
Re ×4 at 0.3663 0.7556 0.6169
Re ×2 at 0.5000 0.6153 0.2500
Pb ×4 at 0.2830 0.9076 0.8890
Pb ×4 at 0.9962 0.6192 0.5986
Pb ×2 at 0.5000 0.5000 0.0000
O ×4 at 0.3620 0.9626 0.6064
O ×2 at 0.0000 0.9212 0.2500
O ×4 at 0.7106 0.8904 0.2509
O ×4 at 0.3537 0.7496 0.4581
O ×2 at 0.0000 0.7569 0.7500
O ×4 at 0.6671 0.7508 0.7464
O ×4 at 0.6647 0.7459 0.4207
O ×4 at 0.9305 0.7493 0.0357
O ×4 at 0.2854 0.6007 0.2472
O ×2 at 0.0000 0.5808 0.2500
O ×4 at 0.3567 0.5411 0.6038
Volume 393.8 Å³ per formula unit, formation energy -4182 kJ/mol

C3NCl
Space group P-1 (No. 2), 10 atoms in the conventional cell
Cell: a = 5.321 Å, b = 5.385 Å, c = 7.271 Å, α = 70.03 °, β = 85.17 °, γ = 75.52 °
C ×2 at 0.3657 0.7193 0.7031
C ×2 at 0.1161 0.7813 0.7872
C ×2 at 0.5440 0.0891 0.4343
N ×2 at 0.9114 0.8340 0.8527
Cl ×2 at 0.5411 0.3881 0.7844
Volume 94.8 Å³ per formula unit, formation energy 270 kJ/mol

PuH3
Space group P6_3/mmc (No. 194), 8 atoms in the conventional cell
Cell: a = 3.738 Å, c = 6.680 Å
Pu ×2 at 0.6667 0.3333 0.7500
H ×4 at 0.3333 0.6667 0.9061
H ×2 at 0.0000 0.0000 0.2500
Volume 40.4 Å³ per formula unit, formation energy -203 kJ/mol

Dy2Nb2S7O30
Space group P2_1 (No. 4), 82 atoms in the conventional cell
Cell: a = 6.987 Å, b = 12.583 Å, c = 12.747 Å, β = 90.83 °
Dy ×2 at 0.5845 0.8066 0.0455
Dy ×2 at 0.3972 0.7000 0.5642
Nb ×2 at 0.9685 0.6407 0.8857
Nb ×2 at 0.0141 0.8611 0.3879
S ×2 at 0.3455 0.5027 0.7608
S ×2 at 0.8965 0.3721 0.8725
S ×2 at 0.1180 0.1212 0.3736
S ×2 at 0.2867 0.5643 0.0707
S ×2 at 0.6854 0.9365 0.5673
S ×2 at 0.6820 0.6847 0.3106
S ×2 at 0.2887 0.8281 0.8191
O ×2 at 0.7772 0.6959 0.9510
O ×2 at 0.1955 0.7921 0.4511
O ×2 at 0.4592 0.5710 0.6943
O ×2 at 0.5342 0.9379 0.1698
O ×2 at 0.2200 0.5688 0.8259
O ×2 at 0.7760 0.9324 0.3040
O ×2 at 0.0853 0.3405 0.9070
O ×2 at 0.9290 0.1520 0.4040
O ×2 at 0.7453 0.3178 0.9275
O ×2 at 0.2694 0.1746 0.4309
O ×2 at 0.8701 0.4883 0.8883
O ×2 at 0.1436 0.0045 0.3889
O ×2 at 0.1296 0.8495 0.2414
O ×2 at 0.8547 0.6430 0.7403
O ×2 at 0.4499 0.6278 0.0387
O ×2 at 0.5284 0.8667 0.5353
O ×2 at 0.5257 0.7141 0.3788
O ×2 at 0.4470 0.7866 0.8833
O ×2 at 0.3077 0.4530 0.0504
O ×2 at 0.6552 0.0429 0.5247
O ×2 at 0.6543 0.7145 0.2029
O ×2 at 0.3086 0.7923 0.7110
O ×2 at 0.2939 0.5897 0.1859
O ×2 at 0.7357 0.9322 0.6754
O ×2 at 0.6733 0.5666 0.3267
O ×2 at 0.2529 0.9383 0.8321
O ×2 at 0.1038 0.6047 0.0272
O ×2 at 0.8634 0.8923 0.5068
O ×2 at 0.8696 0.7228 0.3505
O ×2 at 0.1072 0.7691 0.8611
Volume 560.3 Å³ per formula unit, formation energy -7795 kJ/mol

CeY2Pd3Al3
Space group Amm2 (No. 38), 18 atoms in the conventional cell
Cell: a = 3.906 Å, b = 12.554 Å, c = 7.332 Å
Ce ×2 at 0.0000 0.0000 0.4207
Y ×4 at 0.0000 0.7922 0.7917
Al ×2 at 0.5000 0.0000 0.7661
Al ×4 at 0.5000 0.6220 0.6162
Pd ×4 at 0.5000 0.1680 0.4996
Pd ×2 at 0.0000 0.0000 0.9984
Volume 179.8 Å³ per formula unit, formation energy -774 kJ/mol

Os5H2C16O16
Space group Pnma (No. 62), 156 atoms in the conventional cell
Cell: a = 15.746 Å, b = 10.427 Å, c = 14.312 Å
H ×8 at 0.7944 0.3669 0.0931
Os ×4 at 0.9010 0.2500 0.9155
Os ×8 at 0.7504 0.3859 0.9771
Os ×4 at 0.7319 0.2500 0.1564
Os ×4 at 0.6006 0.2500 0.0267
C ×4 at 0.8491 0.2500 0.7909
C ×8 at 0.9797 0.3810 0.8788
C ×4 at 0.9423 0.2500 0.0455
C ×8 at 0.7070 0.4044 0.8532
C ×8 at 0.6746 0.5156 0.0223
C ×8 at 0.8369 0.5139 0.9678
C ×4 at 0.8267 0.2500 0.2420
C ×8 at 0.6704 0.1192 0.2188
C ×4 at 0.5467 0.2500 0.9062
C ×8 at 0.5280 0.1250 0.0788
O ×4 at 0.8210 0.2500 0.7179
O ×8 at 0.0266 0.4584 0.8564
O ×4 at 0.9703 0.2500 0.1185
O ×8 at 0.6791 0.4193 0.7801
O ×8 at 0.6365 0.6023 0.0477
O ×8 at 0.8823 0.5998 0.9642
O ×4 at 0.8766 0.2500 0.3001
O ×8 at 0.6335 0.0387 0.2553
O ×4 at 0.5141 0.2500 0.8347
O ×8 at 0.4840 0.0489 0.1108
Volume 587.4 Å³ per formula unit, formation energy -2480 kJ/mol